Crystal structures (computed, from a machine-learned potential, ±0.05 eV per atom)

CuAsSe2
Space group P-4m2 (No. 115), 4 atoms in the conventional cell
Cell: a = 4.429 Å, c = 4.467 Å
Cu ×1 at 0.5000 0.5000 0.0000; neighbours 4 Se at 2.46 Å
As ×1 at 0.0000 0.0000 0.5000; neighbours 4 Se at 2.50 Å
Se ×2 at 0.5000 0.0000 0.2417; neighbours 2 Cu at 2.46 Å, 2 As at 2.50 Å
Volume 87.6 Å³ per formula unit, formation energy -0.23 eV per formula unit

ICl2
Space group P-1 (No. 2), 6 atoms in the conventional cell
Cell: a = 4.196 Å, b = 6.038 Å, c = 7.511 Å, α = 90.00 °, β = 84.10 °, γ = 89.57 °
I ×1 at 0.0000 0.0000 0.0000; neighbours 2 Cl at 2.46 Å
I ×1 at 0.0000 0.5000 0.5000; neighbours 2 Cl at 2.46 Å
Cl ×2 at 0.5733 0.2453 0.6179; neighbours 1 I at 2.46 Å
Cl ×2 at 0.4327 0.7464 0.8809; neighbours 1 I at 2.46 Å
Volume 94.6 Å³ per formula unit, formation energy -0.21 eV per formula unit

Eu3Al2P4
Space group C2/c (No. 15), 36 atoms in the conventional cell
Cell: a = 12.976 Å, b = 10.061 Å, c = 6.550 Å, β = 90.49 °
Eu ×8 at 0.1211 0.1295 0.0415; neighbours 6 P at 2.95–3.41 Å, 3 Al at 3.41–3.78 Å, 7 Eu at 3.68–4.93 Å
Eu ×4 at 0.0000 0.4016 0.7500; neighbours 6 P at 2.95–3.10 Å, 4 Al at 3.46–3.63 Å, 4 Eu at 3.68–3.83 Å
Al ×8 at 0.7953 0.6236 0.5820; neighbours 4 P at 2.36–2.43 Å, 1 Al at 3.00 Å, 5 Eu at 3.41–3.78 Å
P ×8 at 0.1166 0.1760 0.5259; neighbours 2 Al at 2.40–2.43 Å, 5 Eu at 3.08–3.41 Å
P ×8 at 0.8406 0.5817 0.9265; neighbours 2 Al at 2.36 Å, 4 Eu at 2.95–2.99 Å
Volume 213.8 Å³ per formula unit, formation energy -10.62 eV per formula unit